## Crystal structures (calculated, ±1.5 kcal/mol per atom)

Pu3Ru
Space group Immm (No. 71), 8 atoms in the conventional cell
Cell: a = 3.558 Å, b = 5.140 Å, c = 9.723 Å
Pu ×4 at 0.5000 0.5000 0.7812; neighbours 4 Ru at 2.77–3.75 Å, 11 Pu at 3.18–4.25 Å
Pu ×2 at 0.5000 0.0000 0.0000; neighbours 4 Ru at 3.13 Å, 10 Pu at 3.26–3.56 Å
Ru ×2 at 0.5000 0.0000 0.5000; neighbours 12 Pu at 2.77–3.75 Å, 2 Ru at 3.56 Å
Volume 88.9 Å³ per formula unit, formation energy −10 kcal/mol

Pu5Ru3
Space group I4/mcm (No. 140), 32 atoms in the conventional cell
Cell: a = 10.745 Å, c = 5.839 Å
Pu ×16 at 0.5843 0.7165 0.5000; neighbours 6 Ru at 2.82–3.31 Å, 11 Pu at 3.03–4.66 Å
Pu ×4 at 0.5000 0.0000 0.2500; neighbours 4 Ru at 2.83 Å, 10 Pu at 2.92–3.50 Å
Ru ×8 at 0.6592 0.1592 0.5000; neighbours 10 Pu at 2.82–3.31 Å
Ru ×4 at 0.0000 0.0000 0.2500; neighbours 8 Pu at 2.89 Å, 2 Ru at 2.92 Å
Volume 168.5 Å³ per formula unit, formation energy −38 kcal/mol
Same arrangement of atoms: Pu5Os3

PuS
Space group Fm-3m (No. 225), 8 atoms in the conventional cell
Cell: a = 5.582 Å
Pu ×4 at 0.0000 0.0000 0.0000; neighbours 6 S at 2.79 Å
S ×4 at 0.5000 0.0000 0.0000; neighbours 6 Pu at 2.79 Å
Volume 43.5 Å³ per formula unit, formation energy −99 kcal/mol
Same arrangement of atoms: YSe, PrS, PuO, PmSe